## Relaxed crystal structures (computed, ±0.05 eV per atom)

### K3Fe5F15
Space group Pbam (No. 55), 46 atoms in the conventional cell
Cell: a = 12.590 Å, b = 12.745 Å, c = 3.939 Å
K ×4 at 0.3416 0.1719 0.0000; neighbours 12 F at 2.74–3.38 Å
K ×2 at 0.0000 0.0000 0.0000; neighbours 12 F at 2.72–2.83 Å
Fe ×4 at 0.9218 0.7900 0.5000; neighbours 6 F at 1.89–1.97 Å
Fe ×4 at 0.7833 0.0758 0.5000; neighbours 6 F at 1.98–2.14 Å
Fe ×2 at 0.5000 0.0000 0.5000; neighbours 6 F at 1.97–2.05 Å
F ×4 at 0.8681 0.9313 0.5000; neighbours 2 Fe at 1.92–2.13 Å, 2 K at 2.72 Å
F ×4 at 0.9371 0.1471 0.5000; neighbours 2 Fe at 1.95–2.14 Å, 4 K at 2.83–3.26 Å
F ×4 at 0.6586 0.9774 0.5000; neighbours 2 Fe at 2.01 Å, 2 K at 2.74 Å
F ×4 at 0.0047 0.3394 0.5000; neighbours 2 Fe at 1.89–2.05 Å, 2 K at 2.85 Å
F ×2 at 0.0000 0.5000 0.0000; neighbours 2 Fe at 1.97 Å, 2 K at 2.96 Å
F ×4 at 0.2963 0.4174 0.0000; neighbours 2 Fe at 1.98 Å, 2 K at 2.77–3.18 Å
F ×4 at 0.7186 0.2300 0.5000; neighbours 2 Fe at 1.93–2.13 Å, 2 K at 2.80 Å
F ×4 at 0.4210 0.7048 0.0000; neighbours 2 Fe at 1.97 Å, 3 K at 2.79–3.38 Å
Volume 316.1 Å³ per formula unit, formation energy −62.34 eV per formula unit

---

### TiF3
Space group R-3m (No. 166), 12 atoms in the conventional cell
Cell: a = 5.562 Å, c = 6.761 Å
Ti ×3 at 0.3333 0.6667 0.1667; neighbours 6 F at 1.96 Å
F ×9 at 0.1667 0.8333 0.3333; neighbours 2 Ti at 1.96 Å
Volume 60.4 Å³ per formula unit, formation energy −14.30 eV per formula unit

---

### Ho6Cu16Al7
Space group Fm-3m (No. 225), 116 atoms in the conventional cell
Cell: a = 12.227 Å
Ho ×24 at 0.5000 0.5000 0.7111; neighbours 8 Cu at 2.93–3.03 Å, 5 Al at 3.09–3.53 Å, 4 Ho at 3.65 Å
Al ×4 at 0.0000 0.5000 0.5000; neighbours 8 Cu at 2.57 Å, 6 Ho at 3.53 Å
Al ×24 at 0.2500 0.7500 0.5000; neighbours 8 Cu at 2.50–2.67 Å, 4 Ho at 3.09 Å
Cu ×32 at 0.6213 0.6213 0.8787; neighbours 4 Al at 2.57–2.67 Å, 6 Cu at 2.67–2.97 Å, 3 Ho at 2.93 Å
Cu ×32 at 0.8266 0.8266 0.6734; neighbours 3 Al at 2.50 Å, 6 Cu at 2.65–2.67 Å, 3 Ho at 3.03 Å
Volume 457.0 Å³ per formula unit, formation energy −11.09 eV per formula unit

---

### Cr2WO6
Space group P4_2/mnm (No. 136), 18 atoms in the conventional cell
Cell: a = 4.570 Å, c = 8.840 Å
Cr ×4 at 0.0000 0.0000 0.8346; neighbours 6 O at 1.95–1.99 Å
W ×2 at 0.5000 0.5000 0.0000; neighbours 6 O at 1.90–1.94 Å
O ×4 at 0.8000 0.8000 0.0000; neighbours 1 W at 1.94 Å, 2 Cr at 1.95 Å
O ×8 at 0.8045 0.8045 0.3394; neighbours 1 W at 1.90 Å, 2 Cr at 1.97–1.99 Å
Volume 92.3 Å³ per formula unit, formation energy −20.75 eV per formula unit